Crystal structures (computed, ±4 kJ/mol per atom)

LiTaF6
Space group R-3 (No. 148), 24 atoms in the conventional cell
Cell: a = 5.163 Å, c = 13.563 Å
Li ×3 at 0.3333 0.6667 0.1667
Ta ×3 at 0.0000 0.0000 0.0000
F ×18 at 0.4001 0.3916 0.2524
Volume 104.4 Å³ per formula unit, formation energy -2619 kJ/mol
Same arrangement of atoms: CaBiF6, MgBiF6, NiPtF6, LiAsF6

Li3TaF6
Space group P-1 (No. 2), 10 atoms in the conventional cell
Cell: a = 4.858 Å, b = 4.995 Å, c = 5.670 Å, α = 66.11 °, β = 67.90 °, γ = 61.70 °
Li ×2 at 0.2210 0.1896 0.4033
Li ×1 at 0.5000 0.5000 0.5000
Ta ×1 at 0.0000 0.0000 0.0000
F ×2 at 0.1045 0.7807 0.7210
F ×2 at 0.7730 0.4036 0.7366
F ×2 at 0.6118 0.8801 0.2957
Volume 107.8 Å³ per formula unit, formation energy -2858 kJ/mol

LiTbF2
Space group P1 (No. 1), 16 atoms in the conventional cell
Cell: a = 6.499 Å, b = 6.716 Å, c = 7.086 Å, α = 91.89 °, β = 112.02 °, γ = 109.26 °
Li ×1 at 0.1702 0.8531 0.1923
Li ×1 at 0.2272 0.5080 0.9526
Li ×1 at 0.6880 0.8343 0.2049
Li ×1 at 0.6467 0.7222 0.7742
Tb ×1 at 0.2542 0.3655 0.3960
Tb ×1 at 0.1325 0.8658 0.6392
Tb ×1 at 0.7555 0.1963 0.5921
Tb ×1 at 0.6782 0.3580 0.0709
F ×1 at 0.3242 0.0530 0.4366
F ×1 at 0.1498 0.2136 0.6666
F ×1 at 0.9302 0.7062 0.2906
F ×1 at 0.5332 0.6279 0.9741
F ×1 at 0.0264 0.5324 0.7009
F ×1 at 0.3531 0.6873 0.5653
F ×1 at 0.5300 0.0557 0.8360
F ×1 at 0.6005 0.4205 0.7077
Volume 66.6 Å³ per formula unit, formation energy -1045 kJ/mol

Li2TbF6
Space group P2_1/c (No. 14), 36 atoms in the conventional cell
Cell: a = 7.574 Å, b = 4.893 Å, c = 11.003 Å, β = 107.03 °
Li ×4 at 0.9060 0.4992 0.8056
Li ×4 at 0.5370 0.0366 0.6609
Tb ×4 at 0.7543 0.4879 0.5015
F ×4 at 0.9578 0.8111 0.9249
F ×4 at 0.6007 0.6340 0.3203
F ×4 at 0.5412 0.7654 0.0419
F ×4 at 0.9003 0.7640 0.1563
F ×4 at 0.7469 0.3754 0.9030
F ×4 at 0.7471 0.2395 0.1596
Volume 97.5 Å³ per formula unit, formation energy -3040 kJ/mol

Li4TbF8
Space group Pnma (No. 62), 52 atoms in the conventional cell
Cell: a = 9.551 Å, b = 9.674 Å, c = 5.657 Å
Li ×8 at 0.1297 0.0565 0.1193
Li ×8 at 0.1014 0.0809 0.6291
Tb ×4 at 0.3641 0.2500 0.3707
F ×8 at 0.4803 0.1135 0.1413
F ×8 at 0.4787 0.1179 0.6073
F ×8 at 0.2626 0.4651 0.3743
F ×4 at 0.2022 0.2500 0.1218
F ×4 at 0.2055 0.2500 0.6261
Volume 130.7 Å³ per formula unit, formation energy -4288 kJ/mol

Li3ThF7
Space group Pna2_1 (No. 33), 44 atoms in the conventional cell
Cell: a = 12.514 Å, b = 6.418 Å, c = 6.570 Å
Li ×4 at 0.7503 0.2418 0.6033
Li ×4 at 0.9994 0.2072 0.5756
Li ×4 at 0.9493 0.5763 0.7498
Th ×4 at 0.3121 0.2420 0.0814
F ×4 at 0.9484 0.5113 0.0464
F ×4 at 0.0565 0.7790 0.8181
F ×4 at 0.1372 0.2393 0.1115
F ×4 at 0.8835 0.2823 0.7429
F ×4 at 0.7492 0.5619 0.8890
F ×4 at 0.8670 0.9167 0.0732
F ×4 at 0.2217 0.4611 0.8084
Volume 131.9 Å³ per formula unit, formation energy -3913 kJ/mol